## Relaxed crystal structures (computed, ±1.5 kcal/mol per atom)

LiMn6P7O24
Space group P2_1/m (No. 11), 76 atoms in the conventional cell
Cell: a = 5.350 Å, b = 26.651 Å, c = 6.552 Å, β = 107.70 °
Li ×2 at 0.3933 0.7500 0.0510; neighbours 3 O at 1.87–1.95 Å
Mn ×4 at 0.3154 0.4557 0.8139; neighbours 6 O at 2.12–2.42 Å
Mn ×4 at 0.3783 0.3181 0.2174; neighbours 6 O at 2.05–2.42 Å
Mn ×4 at 0.2913 0.9016 0.4142; neighbours 6 O at 2.13–2.25 Å
P ×4 at 0.7479 0.6680 0.3145; neighbours 4 O at 1.51–1.63 Å
P ×4 at 0.8185 0.1084 0.1160; neighbours 4 O at 1.49–1.59 Å
P ×2 at 0.9729 0.2500 0.3993; neighbours 4 O at 1.50–1.57 Å
P ×4 at 0.7918 0.5235 0.7049; neighbours 4 O at 1.52–1.59 Å
O ×4 at 0.3596 0.5954 0.1064; neighbours 1 P at 1.52 Å, 2 Mn at 2.14 Å
O ×4 at 0.5636 0.8358 0.4500; neighbours 1 P at 1.52 Å, 2 Mn at 2.16–2.25 Å
O ×4 at 0.6304 0.5478 0.4976; neighbours 1 P at 1.52 Å, 2 Mn at 2.15–2.19 Å
O ×4 at 0.6430 0.9791 0.8684; neighbours 1 P at 1.52 Å, 2 Mn at 2.12–2.42 Å
O ×4 at 0.6579 0.3777 0.2648; neighbours 1 P at 1.53 Å, 2 Mn at 2.13 Å
O ×4 at 0.6211 0.6950 0.1057; neighbours 1 P at 1.51 Å, 1 Li at 1.87 Å, 1 Mn at 2.15 Å
O ×2 at 0.6907 0.2500 0.2602; neighbours 1 P at 1.51 Å, 1 Li at 1.95 Å, 2 Mn at 2.42 Å
O ×4 at 0.1123 0.3800 0.7059; neighbours 1 P at 1.51 Å, 2 Mn at 2.14–2.30 Å
O ×4 at 0.0087 0.2965 0.5516; neighbours 2 P at 1.57–1.63 Å
O ×4 at 0.0511 0.9440 0.7946; neighbours 2 P at 1.59 Å
O ×2 at 0.1745 0.2500 0.2817; neighbours 1 P at 1.50 Å, 2 Mn at 2.22 Å
O ×4 at 0.9092 0.4732 0.6726; neighbours 1 P at 1.52 Å, 2 Mn at 2.14–2.18 Å
O ×4 at 0.9778 0.8535 0.8839; neighbours 1 P at 1.49 Å, 1 Mn at 2.05 Å
Volume 444.9 Å³ per formula unit, formation energy -2216 kcal/mol

---

NaZnVP2O9
Space group P2_1/c (No. 14), 56 atoms in the conventional cell
Cell: a = 8.448 Å, b = 8.815 Å, c = 8.959 Å, β = 91.61 °
Na ×4 at 0.3194 0.5390 0.9762; neighbours 7 O at 2.18–2.57 Å
V ×4 at 0.0778 0.5047 0.2510; neighbours 6 O at 1.58–2.11 Å
Zn ×4 at 0.5820 0.8658 0.0957; neighbours 4 O at 1.92–2.27 Å
P ×4 at 0.9780 0.7509 0.5027; neighbours 4 O at 1.53–1.54 Å
P ×4 at 0.4618 0.6436 0.2751; neighbours 4 O at 1.49–1.58 Å
O ×4 at 0.5787 0.5718 0.3901; neighbours 1 P at 1.54 Å, 2 Zn at 1.92–2.27 Å
O ×4 at 0.3277 0.5193 0.2605; neighbours 1 P at 1.58 Å, 1 Zn at 2.00 Å, 1 V at 2.11 Å, 1 Na at 2.55 Å
O ×4 at 0.0788 0.6483 0.4045; neighbours 1 P at 1.54 Å, 1 V at 1.87 Å
O ×4 at 0.0975 0.6564 0.0990; neighbours 1 P at 1.54 Å, 1 V at 1.92 Å, 1 Na at 2.43 Å
O ×4 at 0.1285 0.3556 0.0917; neighbours 1 P at 1.53 Å, 1 V at 2.00 Å, 1 Na at 2.52 Å
O ×4 at 0.8928 0.4812 0.2344; neighbours 1 V at 1.58 Å, 1 Na at 2.57 Å
O ×4 at 0.5411 0.6527 0.1218; neighbours 1 P at 1.55 Å, 1 Zn at 1.93 Å, 2 Na at 2.25–2.47 Å
O ×4 at 0.1276 0.3441 0.3957; neighbours 1 P at 1.54 Å, 1 V at 1.96 Å
O ×4 at 0.4028 0.7970 0.3141; neighbours 1 P at 1.49 Å, 1 Na at 2.18 Å
Volume 166.7 Å³ per formula unit, formation energy -771 kcal/mol

---

Cs2HCl
Space group Pm (No. 6), 4 atoms in the conventional cell
Cell: a = 4.200 Å, b = 5.278 Å, c = 6.508 Å, β = 108.48 °
Cs ×1 at 0.8718 0.5000 0.6212; neighbours 1 H at 3.15 Å, 4 Cl at 3.37 Å
Cs ×1 at 0.6373 0.0000 0.1454; neighbours 3 Cl at 3.36–3.51 Å, 4 H at 3.37 Å
H ×1 at 0.1288 0.5000 0.1317; neighbours 5 Cs at 3.15–3.38 Å
Cl ×1 at 0.3621 0.0000 0.6017; neighbours 7 Cs at 3.36–3.51 Å
Volume 136.8 Å³ per formula unit, formation energy -113 kcal/mol

---

U2Ni2Sn
Space group P4/mbm (No. 127), 10 atoms in the conventional cell
Cell: a = 7.135 Å, c = 3.773 Å
U ×4 at 0.3281 0.8281 0.5000; neighbours 6 Ni at 2.77–2.86 Å, 4 Sn at 3.25 Å, 7 U at 3.47–3.77 Å
Ni ×4 at 0.6266 0.8734 0.0000; neighbours 1 Ni at 2.56 Å, 6 U at 2.77–2.86 Å, 2 Sn at 2.81 Å
Sn ×2 at 0.5000 0.5000 0.0000; neighbours 4 Ni at 2.81 Å, 8 U at 3.25 Å
Volume 96.0 Å³ per formula unit, formation energy -41 kcal/mol
Same arrangement of atoms: MgSm2Pd2, Er2Cu2In, MgPr2Ni2, Sm2Cu2Cd

---

ZnCdGa4S8
Space group P-4 (No. 81), 14 atoms in the conventional cell
Cell: a = 5.390 Å, c = 10.288 Å
Zn ×1 at 0.5000 0.5000 0.0000; neighbours 4 S at 2.37 Å
Cd ×1 at 0.0000 0.0000 0.5000; neighbours 4 S at 2.49 Å
Ga ×1 at 0.5000 0.5000 0.5000; neighbours 4 S at 2.28 Å
Ga ×1 at 0.0000 0.0000 0.0000; neighbours 4 S at 2.28 Å
Ga ×2 at 0.0000 0.5000 0.7537; neighbours 4 S at 2.28 Å
S ×4 at 0.2476 0.7609 0.8706; neighbours 2 Ga at 2.28 Å, 1 Zn at 2.37 Å
S ×4 at 0.7387 0.2737 0.3604; neighbours 2 Ga at 2.28 Å, 1 Cd at 2.49 Å
Volume 298.9 Å³ per formula unit, formation energy -294 kcal/mol

---

Cs2AgAu
Space group Fm-3m (No. 225), 16 atoms in the conventional cell
Cell: a = 8.579 Å
Cs ×8 at 0.7500 0.2500 0.7500; neighbours 4 Ag at 3.71 Å, 4 Au at 3.71 Å, 18 Cs at 4.29–6.07 Å
Ag ×4 at 0.0000 0.0000 0.5000; neighbours 8 Cs at 3.71 Å
Au ×4 at 0.5000 0.0000 0.5000; neighbours 8 Cs at 3.71 Å
Volume 157.9 Å³ per formula unit, formation energy -4 kcal/mol
Same arrangement of atoms: BeTm2Os, Ac2IrZn